# Crystal structures (calculated, ±1.5 kcal/mol per atom)

### Li2Fe5P4O16
Space group P-1 (No. 2), 27 atoms in the conventional cell
Cell: a = 5.123 Å, b = 8.042 Å, c = 8.412 Å, α = 67.15 °, β = 88.76 °, γ = 76.23 °
Li ×2 at 0.5646 0.9106 0.2440; neighbours 4 O at 1.94–2.24 Å
Fe ×2 at 0.6353 0.6070 0.6546; neighbours 5 O at 1.91–2.16 Å
Fe ×1 at 0.0000 0.0000 0.0000; neighbours 6 O at 2.07–2.19 Å
Fe ×2 at 0.0984 0.7598 0.7919; neighbours 5 O at 1.95–2.19 Å
P ×2 at 0.1061 0.7865 0.4161; neighbours 4 O at 1.51–1.56 Å
P ×2 at 0.3709 0.3018 0.9885; neighbours 4 O at 1.51–1.56 Å
O ×2 at 0.8108 0.7947 0.4517; neighbours 1 P at 1.53 Å, 1 Li at 1.94 Å, 1 Fe at 2.14 Å
O ×2 at 0.8672 0.0424 0.7481; neighbours 1 P at 1.56 Å, 2 Fe at 2.11–2.19 Å, 1 Li at 2.16 Å
O ×2 at 0.7740 0.6705 0.8552; neighbours 1 P at 1.56 Å, 2 Fe at 1.95–2.12 Å
O ×2 at 0.2497 0.6132 0.3901; neighbours 1 P at 1.51 Å, 1 Fe at 1.91 Å
O ×2 at 0.3425 0.8234 0.9343; neighbours 1 P at 1.56 Å, 2 Fe at 2.03–2.19 Å, 1 Li at 2.24 Å
O ×2 at 0.2620 0.7981 0.5657; neighbours 1 P at 1.55 Å, 2 Fe at 2.00–2.09 Å
O ×2 at 0.3735 0.4896 0.8494; neighbours 1 P at 1.51 Å, 2 Fe at 2.16 Å
O ×2 at 0.7676 0.8076 0.0809; neighbours 1 P at 1.53 Å, 1 Li at 2.02 Å, 1 Fe at 2.07 Å
Volume 309.3 Å³ per formula unit, formation energy -1391 kcal/mol

### Na3In2As3O12
Space group C2/c (No. 15), 80 atoms in the conventional cell
Cell: a = 12.504 Å, b = 13.152 Å, c = 6.815 Å, β = 113.73 °
Na ×4 at 0.5000 0.0000 0.5000; neighbours 6 O at 2.35–2.57 Å
Na ×4 at 0.5000 0.7784 0.7500; neighbours 6 O at 2.35–2.41 Å
Na ×4 at 0.5000 0.5196 0.7500; neighbours 6 O at 2.49–2.70 Å
In ×8 at 0.2207 0.1560 0.6424; neighbours 6 O at 2.08–2.25 Å
As ×8 at 0.7622 0.1042 0.3682; neighbours 4 O at 1.64–1.71 Å
As ×4 at 0.5000 0.2210 0.7500; neighbours 4 O at 1.68 Å
O ×8 at 0.1579 0.9973 0.1143; neighbours 1 As at 1.70 Å, 1 In at 2.14 Å, 2 Na at 2.49 Å
O ×8 at 0.1656 0.8346 0.3978; neighbours 1 As at 1.69 Å, 1 In at 2.12 Å, 2 Na at 2.41–2.70 Å
O ×8 at 0.4538 0.2946 0.5298; neighbours 1 As at 1.68 Å, 1 In at 2.12 Å, 1 Na at 2.40 Å
O ×8 at 0.6247 0.0802 0.3183; neighbours 1 As at 1.64 Å, 3 Na at 2.35–2.57 Å
O ×8 at 0.2286 0.1789 0.3292; neighbours 1 As at 1.71 Å, 2 In at 2.20–2.25 Å
O ×8 at 0.5986 0.8609 0.2293; neighbours 1 As at 1.69 Å, 1 In at 2.08 Å, 1 Na at 2.40 Å
Volume 256.5 Å³ per formula unit, formation energy -870 kcal/mol

### Gd3NbO7
Space group Cmcm (No. 63), 44 atoms in the conventional cell
Cell: a = 7.430 Å, b = 10.561 Å, c = 7.534 Å
Gd ×4 at 0.5000 0.0000 0.0000; neighbours 8 O at 2.33–2.62 Å
Gd ×8 at 0.7675 0.2319 0.2500; neighbours 7 O at 2.22–2.47 Å
Nb ×4 at 0.5000 0.5000 0.0000; neighbours 6 O at 1.97–2.00 Å
O ×16 at 0.8041 0.1237 0.9691; neighbours 1 Nb at 1.97 Å, 3 Gd at 2.31–2.62 Å
O ×4 at 0.5000 0.1293 0.2500; neighbours 4 Gd at 2.26–2.33 Å
O ×4 at 0.5000 0.8643 0.2500; neighbours 4 Gd at 2.22–2.37 Å
O ×4 at 0.5000 0.5643 0.2500; neighbours 2 Nb at 2.00 Å, 2 Gd at 2.47 Å
Volume 147.8 Å³ per formula unit, formation energy -916 kcal/mol

### Mg6CeSb
Space group Pm (No. 6), 8 atoms in the conventional cell
Cell: a = 6.232 Å, b = 4.992 Å, c = 6.645 Å, β = 106.33 °
Ce ×1 at 0.1282 0.0000 0.3904; neighbours 2 Sb at 3.10–3.18 Å, 12 Mg at 3.31–4.13 Å, 2 Ce at 4.99 Å
Mg ×1 at 0.6499 0.0000 0.8151; neighbours 8 Mg at 3.02–3.30 Å, 2 Sb at 3.19–3.47 Å, 2 Ce at 3.66–4.13 Å
Mg ×1 at 0.1673 0.0000 0.8976; neighbours 8 Mg at 3.11–3.45 Å, 2 Ce at 3.31–3.35 Å, 1 Sb at 3.39 Å
Mg ×1 at 0.8563 0.5000 0.0681; neighbours 6 Mg at 3.04–3.40 Å, 2 Ce at 3.41 Å
Mg ×1 at 0.3641 0.5000 0.1934; neighbours 2 Sb at 2.95 Å, 7 Mg at 3.04–3.44 Å, 2 Ce at 3.34 Å
Mg ×1 at 0.3686 0.5000 0.7100; neighbours 9 Mg at 3.02–3.43 Å, 2 Ce at 3.35 Å
Mg ×1 at 0.8495 0.5000 0.5976; neighbours 8 Mg at 3.11–3.45 Å, 2 Sb at 3.18 Å, 2 Ce at 3.53 Å
Sb ×1 at 0.6161 0.0000 0.3277; neighbours 7 Mg at 2.95–3.47 Å, 2 Ce at 3.10–3.18 Å
Volume 198.4 Å³ per formula unit, formation energy -34 kcal/mol

### Li4V3P8O29
Space group P1 (No. 1), 88 atoms in the conventional cell
Cell: a = 9.513 Å, b = 9.516 Å, c = 14.072 Å, α = 86.14 °, β = 87.31 °, γ = 60.62 °
Li: neighbours 4 to 5 O at 1.81–2.48 Å
V: neighbours 6 O at 1.73–2.01 Å
P: neighbours 4 O at 1.46–1.63 Å
O: neighbours 1 to 2 P at 1.46–1.63 Å, 0 to 2 Li at 1.81–2.48 Å, 0 to 1 V at 1.73–2.01 Å
Volume 553.7 Å³ per formula unit, formation energy -2456 kcal/mol

### YScS2
Space group R-3m (No. 166), 12 atoms in the conventional cell
Cell: a = 3.768 Å, c = 18.471 Å
Y ×3 at 0.3333 0.6667 0.1667; neighbours 6 S at 2.73 Å
Sc ×3 at 0.0000 0.0000 0.0000; neighbours 6 S at 2.61 Å
S ×6 at 0.0000 0.0000 0.2555; neighbours 3 Sc at 2.61 Å, 3 Y at 2.73 Å
Volume 75.7 Å³ per formula unit, formation energy -201 kcal/mol
Same arrangement of atoms: NaPrS2, Cu2BrCl, LaNdN2, YbTmS2

### YbU3
Space group Pm-3m (No. 221), 4 atoms in the conventional cell
Cell: a = 4.564 Å
Yb ×1 at 0.5000 0.5000 0.5000; neighbours 12 U at 3.23 Å, 6 Yb at 4.56 Å
U ×3 at 0.5000 0.0000 0.0000; neighbours 14 U at 3.23–4.56 Å, 4 Yb at 3.23 Å
Volume 95.1 Å³ per formula unit, formation energy 42 kcal/mol

### MgSb
Space group P-1 (No. 2), 4 atoms in the conventional cell
Cell: a = 4.212 Å, b = 4.258 Å, c = 5.904 Å, α = 71.86 °, β = 76.87 °, γ = 89.61 °
Mg ×2 at 0.3176 0.7168 0.2653; neighbours 6 Sb at 2.97–3.05 Å, 3 Mg at 3.34–3.49 Å
Sb ×2 at 0.1705 0.7609 0.7742; neighbours 1 Sb at 2.95 Å, 6 Mg at 2.97–3.05 Å
Volume 48.9 Å³ per formula unit, formation energy -14 kcal/mol